## Crystal structures (computed, machine-learned potential, ±0.03 eV/atom)

### Li5MnC4O12
Space group P2_1/c (No. 14), 88 atoms in the conventional cell
Cell: a = 10.665 Å, b = 9.424 Å, c = 8.271 Å, β = 91.68 °
Li ×4 at 0.9313 0.3584 0.5652; neighbours 4 O at 1.91–2.18 Å
Li ×4 at 0.8705 0.8582 0.5797; neighbours 6 O at 2.04–2.36 Å
Li ×4 at 0.7724 0.0930 0.6822; neighbours 5 O at 1.99–2.35 Å
Li ×4 at 0.6546 0.3328 0.5148; neighbours 5 O at 1.98–2.12 Å
Li ×4 at 0.5453 0.8827 0.5820; neighbours 4 O at 1.88–2.13 Å
Mn ×4 at 0.7231 0.5877 0.7219; neighbours 6 O at 1.90–2.39 Å
C ×4 at 0.9747 0.6034 0.7736; neighbours 3 O at 1.26–1.35 Å
C ×4 at 0.7947 0.3466 0.8480; neighbours 3 O at 1.27–1.31 Å
C ×4 at 0.7014 0.8587 0.8661; neighbours 3 O at 1.27–1.30 Å
C ×4 at 0.5194 0.1308 0.7275; neighbours 3 O at 1.25–1.33 Å
O ×4 at 0.0070 0.1772 0.6015; neighbours 1 C at 1.26 Å, 2 Li at 1.91–2.04 Å
O ×4 at 0.9662 0.9915 0.7600; neighbours 1 C at 1.26 Å, 3 Li at 2.18–2.35 Å
O ×4 at 0.8861 0.6472 0.6651; neighbours 1 C at 1.35 Å, 1 Mn at 1.90 Å, 1 Li at 2.12 Å
O ×4 at 0.8073 0.2165 0.8839; neighbours 1 C at 1.27 Å, 3 Li at 2.04–2.09 Å
O ×4 at 0.7965 0.4489 0.9474; neighbours 1 C at 1.27 Å, 2 Li at 2.01–2.25 Å, 1 Mn at 2.39 Å
O ×4 at 0.7758 0.3804 0.6953; neighbours 1 C at 1.31 Å, 2 Li at 2.00–2.01 Å, 1 Mn at 2.05 Å
O ×4 at 0.7085 0.8979 0.7199; neighbours 1 C at 1.27 Å, 3 Li at 1.99–2.14 Å
O ×4 at 0.7098 0.7244 0.9014; neighbours 1 C at 1.30 Å, 1 Mn at 1.97 Å, 1 Li at 2.36 Å
O ×4 at 0.6840 0.9470 0.9799; neighbours 1 C at 1.27 Å, 1 Mn at 2.06 Å, 1 Li at 2.12 Å
O ×4 at 0.5901 0.1459 0.6090; neighbours 1 C at 1.26 Å, 3 Li at 2.05–2.13 Å
O ×4 at 0.5616 0.5240 0.7836; neighbours 1 C at 1.33 Å, 1 Mn at 1.91 Å, 1 Li at 2.09 Å
O ×4 at 0.4799 0.7081 0.6492; neighbours 1 C at 1.25 Å, 2 Li at 1.88–1.98 Å
Volume 207.7 Å³ per formula unit, formation energy -1.931 eV/atom

---

### Na3YZrSiP2O12
Space group Cc (No. 9), 240 atoms in the conventional cell
Cell: a = 15.787 Å, b = 9.124 Å, c = 22.521 Å, β = 90.61 °
Na ×4 at 0.0011 0.0085 0.4983; neighbours 6 O at 2.40–2.73 Å
Na ×4 at 0.1668 0.5222 0.1706; neighbours 6 O at 2.40–2.76 Å
Na ×4 at 0.8402 0.3566 0.8294; neighbours 5 O at 2.27–2.73 Å
Na ×4 at 0.9929 0.6356 0.7586; neighbours 7 O at 2.34–2.65 Å
Na ×4 at 0.6999 0.6680 0.7828; neighbours 6 O at 2.37–2.90 Å
Na ×4 at 0.6668 0.6393 0.4229; neighbours 6 O at 2.26–2.86 Å
Na ×4 at 0.8333 0.2115 0.4026; neighbours 7 O at 2.32–2.99 Å
Na ×4 at 0.1493 0.1764 0.0840; neighbours 6 O at 2.37–2.56 Å
Na ×4 at 0.3313 0.6423 0.0869; neighbours 7 O at 2.32–2.82 Å
Y ×4 at 0.9966 0.0100 0.6438; neighbours 6 O at 2.14–2.32 Å
Y ×4 at 0.1709 0.4927 0.3179; neighbours 6 O at 2.13–2.26 Å
Y ×4 at 0.8364 0.4950 0.9819; neighbours 6 O at 2.14–2.25 Å
Zr ×4 at 0.4980 0.4989 0.3492; neighbours 6 O at 2.02–2.18 Å
Zr ×4 at 0.1613 0.4941 0.0216; neighbours 6 O at 2.03–2.17 Å
Zr ×4 at 0.8339 0.5012 0.6821; neighbours 6 O at 1.98–2.18 Å
Si ×4 at 0.8505 0.8476 0.7427; neighbours 4 O at 1.59–1.66 Å
Si ×4 at 0.1607 0.8029 0.4218; neighbours 4 O at 1.62–1.65 Å
Si ×4 at 0.6839 0.3444 0.0757; neighbours 4 O at 1.60–1.67 Å
P ×4 at 0.6487 0.3596 0.7452; neighbours 4 O at 1.51–1.57 Å
P ×4 at 0.9969 0.2973 0.7511; neighbours 4 O at 1.50–1.56 Å
P ×4 at 0.3189 0.3665 0.4235; neighbours 4 O at 1.51–1.55 Å
P ×4 at 0.0194 0.3482 0.4123; neighbours 4 O at 1.51–1.56 Å
P ×4 at 0.9866 0.3637 0.0925; neighbours 4 O at 1.50–1.55 Å
P ×4 at 0.8302 0.7994 0.0771; neighbours 4 O at 1.51–1.56 Å
O ×4 at 0.1037 0.8935 0.6872; neighbours 1 P at 1.51 Å, 1 Y at 2.22 Å, 1 Na at 2.52 Å
O ×4 at 0.0081 0.2024 0.6973; neighbours 1 P at 1.50 Å, 1 Y at 2.14 Å
O ×4 at 0.3860 0.4056 0.6812; neighbours 1 Si at 1.59 Å, 1 Y at 2.17 Å, 1 Na at 2.32 Å
O ×4 at 0.9204 0.1203 0.2968; neighbours 1 Si at 1.66 Å, 1 Zr at 2.02 Å, 2 Na at 2.65–2.88 Å
O ×4 at 0.9829 0.8013 0.3066; neighbours 1 P at 1.56 Å, 1 Zr at 2.06 Å, 1 Na at 2.73 Å
O ×4 at 0.6051 0.5591 0.2980; neighbours 1 P at 1.57 Å, 1 Zr at 2.13 Å, 1 Na at 2.58 Å
O ×4 at 0.2548 0.3455 0.3721; neighbours 1 P at 1.54 Å, 1 Y at 2.24 Å, 2 Na at 2.48–2.61 Å
O ×4 at 0.1812 0.6881 0.3693; neighbours 1 Si at 1.62 Å, 1 Y at 2.13 Å, 2 Na at 2.37–2.52 Å
O ×4 at 0.0514 0.4023 0.3533; neighbours 1 P at 1.51 Å, 1 Y at 2.22 Å, 1 Na at 2.34 Å
O ×4 at 0.0811 0.6030 0.9630; neighbours 1 P at 1.56 Å, 1 Zr at 2.07 Å, 1 Na at 2.86 Å
O ×4 at 0.1520 0.2925 0.9835; neighbours 1 Si at 1.65 Å, 1 Zr at 2.03 Å, 1 Na at 2.50 Å
O ×4 at 0.2728 0.5673 0.9773; neighbours 1 P at 1.54 Å, 1 Zr at 2.14 Å, 1 Na at 2.71 Å
O ×4 at 0.9330 0.4354 0.0454; neighbours 1 P at 1.50 Å, 1 Y at 2.15 Å
O ×4 at 0.8245 0.7165 0.0192; neighbours 1 P at 1.51 Å, 1 Y at 2.20 Å, 1 Na at 2.71 Å
O ×4 at 0.7283 0.3782 0.0138; neighbours 1 Si at 1.60 Å, 1 Y at 2.14 Å, 1 Na at 2.26 Å
O ×4 at 0.7518 0.6014 0.6289; neighbours 1 Si at 1.67 Å, 1 Zr at 1.98 Å, 1 Na at 2.82 Å
O ×4 at 0.8338 0.3089 0.6299; neighbours 1 P at 1.55 Å, 1 Zr at 2.11 Å
O ×4 at 0.9508 0.5921 0.6537; neighbours 1 P at 1.55 Å, 1 Zr at 2.13 Å, 1 Na at 2.48 Å
O ×4 at 0.5965 0.5665 0.5789; neighbours 1 Si at 1.60 Å, 1 Y at 2.22 Å, 2 Na at 2.37–2.40 Å
O ×4 at 0.9052 0.0954 0.5757; neighbours 1 P at 1.53 Å, 1 Y at 2.23 Å, 2 Na at 2.45–2.48 Å
O ×4 at 0.9875 0.8028 0.5843; neighbours 1 P at 1.53 Å, 1 Y at 2.32 Å, 3 Na at 2.52–2.71 Å
O ×4 at 0.3895 0.4755 0.4061; neighbours 1 P at 1.55 Å, 1 Zr at 2.16 Å, 2 Na at 2.33–2.73 Å
O ×4 at 0.0746 0.9003 0.4115; neighbours 1 Si at 1.64 Å, 1 Zr at 2.05 Å, 2 Na at 2.49–2.63 Å
O ×4 at 0.0217 0.1778 0.4115; neighbours 1 P at 1.56 Å, 1 Zr at 2.18 Å, 3 Na at 2.33–2.99 Å
O ×4 at 0.2578 0.5882 0.2558; neighbours 1 Si at 1.61 Å, 1 Y at 2.15 Å, 2 Na at 2.46–2.48 Å
O ×4 at 0.0749 0.6060 0.2582; neighbours 1 P at 1.52 Å, 1 Y at 2.26 Å, 3 Na at 2.56–2.90 Å
O ×4 at 0.1478 0.3048 0.2545; neighbours 1 P at 1.51 Å, 1 Y at 2.26 Å, 2 Na at 2.51–2.76 Å
O ×4 at 0.0792 0.4182 0.0892; neighbours 1 P at 1.55 Å, 1 Zr at 2.13 Å, 2 Na at 2.47 Å
O ×4 at 0.2483 0.3922 0.0844; neighbours 1 P at 1.56 Å, 1 Zr at 2.17 Å, 3 Na at 2.51–2.63 Å
O ×4 at 0.1770 0.6660 0.0817; neighbours 1 Si at 1.64 Å, 1 Zr at 2.08 Å, 2 Na at 2.40–2.45 Å
O ×4 at 0.9294 0.6018 0.9211; neighbours 1 P at 1.51 Å, 1 Y at 2.24 Å, 1 Na at 2.32 Å
O ×4 at 0.7397 0.5828 0.9186; neighbours 1 Si at 1.63 Å, 1 Y at 2.23 Å, 2 Na at 2.33–2.42 Å
O ×4 at 0.8587 0.2821 0.9339; neighbours 1 P at 1.51 Å, 1 Y at 2.25 Å, 1 Na at 2.46 Å
O ×4 at 0.7402 0.4204 0.7443; neighbours 1 P at 1.55 Å, 1 Zr at 2.18 Å, 2 Na at 2.50–2.54 Å
O ×4 at 0.9176 0.3947 0.7466; neighbours 1 P at 1.54 Å, 1 Zr at 2.18 Å, 2 Na at 2.27–2.51 Å
O ×4 at 0.8402 0.6676 0.7427; neighbours 1 Si at 1.65 Å, 1 Zr at 2.04 Å, 2 Na at 2.40–2.45 Å
Volume 270.3 Å³ per formula unit, formation energy -3.025 eV/atom

## Crystal structures (±0.7 kcal/mol per atom)

### Na6Zn4Ta4Si5S7O48
Space group P1 (No. 1), 222 atoms in the conventional cell
Cell: a = 8.847 Å, b = 15.063 Å, c = 22.123 Å, α = 89.24 °, β = 89.55 °, γ = 89.68 °
Na: neighbours 4 to 8 O at 2.20–3.00 Å
Ta: neighbours 6 O at 1.81–2.21 Å
Zn: neighbours 3 to 6 O at 1.85–2.34 Å
Si: neighbours 4 O at 1.55–1.72 Å
S: neighbours 4 O at 1.42–1.54 Å
O: neighbours 0 to 1 Si at 1.55–1.72 Å, 0 to 1 Ta at 1.81–2.21 Å, 0 to 2 Na at 2.20–3.00 Å, 0 to 1 S at 1.42–1.54 Å, 0 to 1 Zn at 1.85–2.34 Å
Volume 982.6 Å³ per formula unit, formation energy -3847 kcal/mol

### CsCaI3
Space group Pnma (No. 62), 20 atoms in the conventional cell
Cell: a = 8.685 Å, b = 12.159 Å, c = 8.331 Å
Cs ×4 at 0.9322 0.7500 0.5231
Ca ×4 at 0.5000 0.5000 0.5000
I ×8 at 0.6999 0.5334 0.8037
I ×4 at 0.0010 0.7500 0.0676
Volume 220.0 Å³ per formula unit, formation energy -213 kcal/mol